## Crystal structures (calculated, machine-learned potential, ±0.05 eV/atom)

### ZnPb10Cr6Si2O32F2
Space group P-1 (No. 2), 53 atoms in the conventional cell
Cell: a = 9.466 Å, b = 9.837 Å, c = 9.894 Å, α = 65.54 °, β = 71.58 °, γ = 69.54 °
Zn ×1 at 0.5000 0.0000 0.5000
Cr ×2 at 0.0399 0.6446 0.2805
Cr ×2 at 0.7433 0.8458 0.9834
Cr ×2 at 0.7660 0.1653 0.5124
Si ×2 at 0.4764 0.3382 0.2099
Pb ×2 at 0.3778 0.7427 0.1533
Pb ×2 at 0.3412 0.3480 0.5675
Pb ×2 at 0.1717 0.9612 0.7937
Pb ×2 at 0.1459 0.2448 0.3294
Pb ×2 at 0.7685 0.4705 0.0777
O ×2 at 0.9866 0.5091 0.2652
O ×2 at 0.1939 0.5705 0.3565
O ×2 at 0.1085 0.2657 0.6129
O ×2 at 0.0826 0.7702 0.1133
O ×2 at 0.6520 0.7245 0.1375
O ×2 at 0.6328 0.9457 0.8615
O ×2 at 0.7934 0.9666 0.0237
O ×2 at 0.8973 0.7336 0.9082
O ×2 at 0.8867 0.0796 0.6255
O ×2 at 0.8515 0.2606 0.3444
O ×2 at 0.7137 0.0302 0.4895
O ×2 at 0.6142 0.2854 0.5834
O ×2 at 0.5135 0.4913 0.2052
O ×2 at 0.4288 0.2304 0.3862
O ×2 at 0.3614 0.7416 0.8826
O ×2 at 0.3284 0.3794 0.1372
F ×2 at 0.3838 0.0691 0.6827
Volume 769.8 Å³ per formula unit, formation energy -1.780 eV/atom

### LiTlO2
Space group I4_1/amd (No. 141), 16 atoms in the conventional cell, origin choice 2
Cell: a = 4.532 Å, c = 9.086 Å
Li ×4 at 0.0000 0.2500 0.3750
Tl ×4 at 0.5000 0.7500 0.3750
O ×8 at 0.0000 0.2500 0.1187
Volume 46.6 Å³ per formula unit, formation energy -1.310 eV/atom
Same arrangement of atoms: Sm2AsSe, ScUS2, NaCeS2, LiGdSe2

### TbRh3B
Space group Pm-3m (No. 221), 5 atoms in the conventional cell
Cell: a = 4.163 Å
Tb ×1 at 0.5000 0.5000 0.5000
B ×1 at 0.0000 0.0000 0.0000
Rh ×3 at 0.5000 0.0000 0.0000
Volume 72.1 Å³ per formula unit, formation energy -0.765 eV/atom
Same arrangement of atoms: LuPd3B, TmRh3C

### CaMg3
Space group I4/mmm (No. 139), 8 atoms in the conventional cell
Cell: a = 5.285 Å, c = 7.453 Å
Ca ×2 at 0.0000 0.0000 0.0000
Mg ×2 at 0.5000 0.5000 0.0000
Mg ×4 at 0.5000 0.0000 0.2500
Volume 104.1 Å³ per formula unit, formation energy -0.033 eV/atom